## LiZP3O9 in P2_12_12_1 (No. 19): Z = V, Mn, Fe, Co and Ni (computed, machine-learned potential, ±0.7 kcal/mol per atom)

| compound | a (Å) | b (Å) | c (Å) | volume per formula unit (Å³) | Z–O distance (Å) | energy of formation (kcal/mol) |
| --- | --- | --- | --- | --- | --- | --- |
| LiVP3O9 | 8.352 | 8.571 | 8.647 | 154.8 | 2.10 | -813 |
| LiMnP3O9 | 8.405 | 8.623 | 8.711 | 157.8 | 2.14 | -815 |
| LiFeP3O9 | 8.357 | 8.523 | 8.645 | 153.9 | 2.08 | -780 |
| LiCoP3O9 | 8.320 | 8.501 | 8.591 | 151.9 | 2.06 | -772 |
| LiNiP3O9 | 8.274 | 8.447 | 8.534 | 149.1 | 2.02 | -769 |

## LiZP4O12 in P2_12_12_1 (No. 19): Z = V, Cr, Fe and Co (±0.03 eV/atom)

compound   a (Å)  b (Å)  c (Å)   volume per formula unit (Å³)  Z–O distance (Å)  formation energy from the elements (eV/atom)
LiVP4O12   8.989  9.342  10.121  212.5                         2.00              −2.492
LiCrP4O12  8.955  9.254  10.047  208.1                         1.97              −2.450
LiFeP4O12  8.979  9.327  10.153  212.6                         1.96              −2.366
LiCoP4O12  8.980  9.261  10.098  209.9                         1.95              −2.250